## Relaxed crystal structures (computed, ±0.7 kcal/mol per atom)

Na4Mn2C4SO16
Space group P1 (No. 1), 54 atoms in the conventional cell
Cell: a = 9.375 Å, b = 9.410 Å, c = 9.809 Å, α = 61.35 °, β = 61.59 °, γ = 89.50 °
Na ×1 at 0.4626 0.8148 0.5680; neighbours 6 O at 2.24–2.76 Å
Na ×1 at 0.7760 0.9057 0.6476; neighbours 6 O at 2.30–2.59 Å
Na ×1 at 0.3333 0.0803 0.7576; neighbours 6 O at 2.30–2.45 Å
Na ×1 at 0.9085 0.7413 0.1931; neighbours 7 O at 2.24–2.99 Å
Na ×1 at 0.0768 0.4512 0.8316; neighbours 5 O at 2.18–2.60 Å
Na ×1 at 0.8989 0.0595 0.8758; neighbours 7 O at 2.23–2.93 Å
Na ×1 at 0.2041 0.0853 0.3441; neighbours 6 O at 2.25–2.84 Å
Na ×1 at 0.6586 0.3139 0.2621; neighbours 6 O at 2.29–2.49 Å
Mn ×1 at 0.4952 0.9961 0.0081; neighbours 6 O at 1.91–2.27 Å
Mn ×1 at 0.4927 0.5007 0.0029; neighbours 6 O at 1.90–2.17 Å
Mn ×1 at 0.9990 0.4937 0.4998; neighbours 6 O at 1.90–2.22 Å
Mn ×1 at 0.4953 0.4908 0.5052; neighbours 6 O at 1.91–2.24 Å
C ×1 at 0.3574 0.2903 0.9231; neighbours 3 O at 1.26–1.30 Å
C ×1 at 0.7070 0.6334 0.5864; neighbours 3 O at 1.27–1.30 Å
C ×1 at 0.7143 0.2890 0.9314; neighbours 3 O at 1.27–1.29 Å
C ×1 at 0.7157 0.2775 0.5753; neighbours 3 O at 1.26–1.31 Å
C ×1 at 0.2799 0.7126 0.0789; neighbours 3 O at 1.26–1.31 Å
C ×1 at 0.2868 0.7150 0.4196; neighbours 3 O at 1.25–1.30 Å
C ×1 at 0.6417 0.7083 0.0788; neighbours 3 O at 1.27–1.30 Å
C ×1 at 0.2829 0.3506 0.4332; neighbours 3 O at 1.26–1.31 Å
S ×1 at 0.1278 0.8775 0.7284; neighbours 4 O at 1.46–1.49 Å
S ×1 at 0.8730 0.0857 0.2504; neighbours 4 O at 1.47–1.49 Å
O ×1 at 0.3976 0.8574 0.9622; neighbours 1 C at 1.31 Å, 1 Mn at 1.93 Å, 1 Na at 2.43 Å
O ×1 at 0.3431 0.4006 0.7945; neighbours 1 C at 1.26 Å, 1 Mn at 2.16 Å, 1 Na at 2.42 Å
O ×1 at 0.6018 0.6581 0.7090; neighbours 1 C at 1.27 Å, 1 Mn at 2.16 Å, 2 Na at 2.35–2.50 Å
O ×1 at 0.6261 0.6821 0.9692; neighbours 1 C at 1.28 Å, 1 Mn at 1.92 Å, 1 Na at 2.41 Å
O ×1 at 0.6707 0.6239 0.4785; neighbours 1 C at 1.30 Å, 1 Mn at 1.91 Å, 2 Na at 2.27–2.76 Å
O ×1 at 0.0045 0.9240 0.6744; neighbours 1 S at 1.47 Å, 3 Na at 2.30–2.65 Å
O ×1 at 0.0794 0.8952 0.8861; neighbours 1 S at 1.49 Å, 3 Na at 2.24–2.32 Å
O ×1 at 0.8538 0.6291 0.5597; neighbours 1 C at 1.28 Å, 1 Mn at 1.94 Å, 1 Na at 2.99 Å
O ×1 at 0.3636 0.1441 0.9435; neighbours 1 C at 1.30 Å, 1 Mn at 1.93 Å, 1 Na at 2.30 Å
O ×1 at 0.6809 0.4045 0.9682; neighbours 1 C at 1.29 Å, 1 Mn at 1.93 Å, 1 Na at 2.48 Å
O ×1 at 0.5911 0.2992 0.5472; neighbours 1 C at 1.31 Å, 1 Mn at 1.96 Å, 2 Na at 2.37–2.49 Å
O ×1 at 0.2970 0.9992 0.5740; neighbours 1 S at 1.48 Å, 3 Na at 2.32–2.57 Å
O ×1 at 0.1396 0.7076 0.7754; neighbours 1 S at 1.46 Å, 2 Na at 2.22–2.56 Å
O ×1 at 0.1416 0.6928 0.2117; neighbours 1 C at 1.26 Å, 1 Mn at 2.16 Å, 1 Na at 2.30 Å
O ×1 at 0.3027 0.8601 0.2994; neighbours 1 C at 1.25 Å, 1 Mn at 2.16 Å, 1 Na at 2.45 Å
O ×1 at 0.8499 0.4026 0.4629; neighbours 1 C at 1.28 Å, 1 Mn at 1.90 Å, 1 Na at 2.83 Å
O ×1 at 0.1503 0.5924 0.5286; neighbours 1 C at 1.29 Å, 1 Mn at 1.90 Å, 1 Na at 2.31 Å
O ×1 at 0.8612 0.3143 0.8033; neighbours 1 C at 1.27 Å, 1 Mn at 2.22 Å, 2 Na at 2.23–2.60 Å
O ×1 at 0.7007 0.1380 0.7038; neighbours 1 C at 1.26 Å, 1 Mn at 2.27 Å, 2 Na at 2.52–2.93 Å
O ×1 at 0.9171 0.2704 0.1279; neighbours 1 S at 1.47 Å, 2 Na at 2.18–2.29 Å
O ×1 at 0.6938 0.0297 0.4048; neighbours 1 S at 1.49 Å, 3 Na at 2.24–2.59 Å
O ×1 at 0.4113 0.6844 0.4439; neighbours 1 C at 1.30 Å, 1 Mn at 1.92 Å, 1 Na at 2.28 Å
O ×1 at 0.3063 0.5927 0.0501; neighbours 1 C at 1.28 Å, 1 Mn at 1.90 Å
O ×1 at 0.6416 0.8569 0.0542; neighbours 1 C at 1.30 Å, 1 Mn at 1.95 Å, 1 Na at 2.32 Å
O ×1 at 0.1316 0.3402 0.4670; neighbours 1 C at 1.29 Å, 1 Mn at 1.94 Å
O ×1 at 0.8922 0.0059 0.1475; neighbours 1 S at 1.47 Å, 2 Na at 2.33–2.43 Å
O ×1 at 0.9774 0.0401 0.3298; neighbours 1 S at 1.47 Å, 2 Na at 2.25–2.35 Å
O ×1 at 0.3108 0.3487 0.5523; neighbours 1 C at 1.31 Å, 1 Mn at 1.92 Å, 1 Na at 2.45 Å
O ×1 at 0.3625 0.3153 0.0387; neighbours 1 C at 1.28 Å, 1 Mn at 1.92 Å, 1 Na at 2.34 Å
O ×1 at 0.3991 0.3544 0.2948; neighbours 1 C at 1.26 Å, 1 Mn at 2.17 Å, 2 Na at 2.35–2.84 Å
O ×1 at 0.6636 0.5992 0.2021; neighbours 1 C at 1.27 Å, 1 Mn at 2.24 Å, 2 Na at 2.45–2.61 Å
O ×1 at 0.5997 0.1473 0.0341; neighbours 1 C at 1.29 Å, 1 Mn at 1.91 Å, 1 Na at 2.83 Å
Volume 320.2 Å³ per formula unit, formation energy -1134 kcal/mol

Na2MnSiCO7
Space group P2_1/m (No. 11), 24 atoms in the conventional cell
Cell: a = 5.103 Å, b = 6.345 Å, c = 8.829 Å, β = 91.91 °
Na ×4 at 0.2391 0.0148 0.2609; neighbours 7 O at 2.24–2.96 Å
Mn ×2 at 0.7924 0.7500 0.1522; neighbours 6 O at 1.85–1.97 Å
Si ×2 at 0.7145 0.2500 0.0711; neighbours 4 O at 1.62–1.65 Å
C ×2 at 0.7163 0.7500 0.4187; neighbours 3 O at 1.23–1.31 Å
O ×2 at 0.3257 0.2500 0.4450; neighbours 1 C at 1.23 Å, 2 Na at 2.24 Å
O ×2 at 0.9471 0.7500 0.3601; neighbours 1 C at 1.30 Å, 1 Mn at 1.97 Å, 2 Na at 2.43 Å
O ×2 at 0.5313 0.7500 0.3119; neighbours 1 C at 1.31 Å, 1 Mn at 1.97 Å, 2 Na at 2.28 Å
O ×2 at 0.1332 0.7500 0.0871; neighbours 1 Si at 1.62 Å, 1 Mn at 1.85 Å, 2 Na at 2.33 Å
O ×2 at 0.3964 0.2500 0.0327; neighbours 1 Si at 1.65 Å, 1 Mn at 1.87 Å, 2 Na at 2.65 Å
O ×4 at 0.7925 0.0451 0.1720; neighbours 1 Si at 1.62 Å, 1 Mn at 1.88 Å, 2 Na at 2.39–2.96 Å
Volume 142.8 Å³ per formula unit, formation energy -604 kcal/mol